# Solid-state reactions, energies at 0 K (calculated, machine-learned potential)

NaBr + AgF = NaF + AgBr   -1.15 ± 0.03 eV
Ga2O3 + Y2Se3 = Ga2Se3 + Y2O3   -1.28 ± 0.3 eV
BaS + CdI2 = BaI2 + CdS   -0.89 ± 0.11 eV
CaS + CdO = CaO + CdS   -0.60 ± 0.09 eV
6 AgF + La2Se3 = 3 Ag2Se + 2 LaF3   -12.83 ± 0.5 eV
Al2Se3 + 2 GaCl3 = 2 AlCl3 + Ga2Se3   -2.35 ± 0.4 eV
3 Rb2S + 2 LaI3 = 6 RbI + La2S3   -8.32 ± 0.4 eV
3 Li2S + La2Te3 = 3 Li2Te + La2S3   -0.22 ± 0.4 eV